Crystal structure (computed, ±0.7 kcal/mol per atom)

### BaCaO2
Space group Pnma (No. 62), 16 atoms in the conventional cell
Cell: a = 6.239 Å, b = 3.690 Å, c = 12.108 Å
Ba ×4 at 0.5894 0.2500 0.1415; neighbours 7 O at 2.72–2.92 Å
Ca ×4 at 0.9129 0.2500 0.8923; neighbours 5 O at 2.30–2.43 Å
O ×4 at 0.2176 0.2500 0.0168; neighbours 3 Ca at 2.30–2.43 Å, 3 Ba at 2.77–2.92 Å
O ×4 at 0.6561 0.2500 0.7521; neighbours 2 Ca at 2.31–2.33 Å, 4 Ba at 2.72–2.78 Å
Volume 69.7 Å³ per formula unit, formation energy -277 kcal/mol